## Polymorphs of Ca3V2N4 (computed, machine-learned potential, ±7 meV/atom)

A) C2/c, 121.9 Å³ per formula unit, relative energy 81 meV/atom; a = 10.793 Å, b = 8.264 Å, c = 5.467 Å, β = 91.7 °
   Ca (0.615, 0.369, 0.035): 6 N at 2.50–2.79 Å
   Ca (0.500, 0.103, 0.750): 6 N at 2.48–2.57 Å
   V (0.297, 0.877, 0.588): 4 N at 1.89–2.02 Å, 1 V at 2.52 Å
   N (0.620, 0.326, 0.530): 2 V at 1.98–2.02 Å, 5 Ca at 2.52–2.79 Å
   N (0.338, 0.926, 0.919): 2 V at 1.89–1.93 Å, 4 Ca at 2.48–2.56 Å

B) Pnna, 126.2 Å³ per formula unit, relative energy 0 meV/atom; a = 5.665 Å, b = 9.753 Å, c = 9.140 Å
   Ca (0.117, 0.156, 0.921): 6 N at 2.39–3.14 Å
   Ca (0.250, 0.500, 0.902): 6 N at 2.52–2.71 Å
   V (0.250, 0.500, 0.234): 4 N at 1.90 Å, 2 V at 2.50 Å
   V (0.152, 0.250, 0.250): 4 N at 1.96–2.00 Å, 2 V at 2.50 Å
   N (0.359, 0.351, 0.117): 2 V at 1.91–1.96 Å, 5 Ca at 2.42–3.14 Å
   N (0.997, 0.415, 0.336): 2 V at 1.90–2.00 Å, 4 Ca at 2.39–2.71 Å

---

## Polymorphs of Ca3V2O8 (±2 kcal/mol)

1) R3, 180.5 Å³ per formula unit, energy above the lowest 0.0 kcal/mol; a = 10.745 Å, c = 37.901 Å
   Ca: 6 to 9 O at 2.26–3.11 Å
   V: 4 O at 1.68–1.74 Å
   O: 1 V at 1.68–1.74 Å, 2 to 3 Ca at 2.26–3.11 Å

2) C2/m, 166.6 Å³ per formula unit, energy above the lowest 6.0 kcal/mol; a = 9.732 Å, b = 5.481 Å, c = 6.866 Å, β = 114.6 °
   Ca: 6 to 8 O at 2.24–2.84 Å
   V: 4 O at 1.68–1.73 Å
   O: 1 V at 1.68–1.73 Å, 1 to 4 Ca at 2.24–2.84 Å

3) R-3, 163.9 Å³ per formula unit, energy above the lowest 1.6 kcal/mol; a = 5.485 Å, c = 18.879 Å
   Ca: 6 to 7 O at 2.28–2.50 Å
   V: 4 O at 1.67–1.73 Å
   O: 1 V at 1.67–1.73 Å, 1 to 3 Ca at 2.28–2.50 Å

---

## Polymorphs of Ca3W10As2O8 (±4 kcal/mol)

1) P-1, 354.6 Å³ per formula unit, energy above the lowest 58.8 kcal/mol
   Ca: 3 to 5 O at 2.21–2.86 Å, 0 to 1 As at 3.38 Å
   As: 0 to 8 W at 2.49–3.43 Å, 0 to 1 Ca at 3.38 Å, 0 to 4 O at 1.67–1.72 Å
   W: 0 to 3 O at 2.02–2.25 Å, 4 to 7 W at 2.50–3.02 Å, 0 to 2 As at 2.49–3.43 Å
   O: 0 to 3 W at 2.02–2.25 Å, 1 to 2 Ca at 2.21–2.86 Å, 0 to 1 As at 1.67–1.72 Å
2) P-1, 357.7 Å³ per formula unit, energy above the lowest 0.0 kcal/mol
   Ca: 4 to 7 O at 2.17–2.97 Å, 0 to 1 As at 3.10–3.28 Å
   As: 1 to 5 W at 2.45–2.75 Å, 0 to 2 Ca at 3.10–3.28 Å, 0 to 3 O at 1.74–1.81 Å
   W: 0 to 2 O at 1.90–2.35 Å, 3 to 9 W at 2.49–2.85 Å, 0 to 1 As at 2.45–2.75 Å
   O: 0 to 3 W at 1.90–2.35 Å, 0 to 4 Ca at 2.17–2.97 Å, 0 to 1 As at 1.74–1.81 Å

---

## Polymorphs of Ca3W2O9 (±7 meV/atom)

a) Pnma, 254.7 Å³ per formula unit, relative energy 0 meV/atom; a = 8.539 Å, b = 7.700 Å, c = 15.496 Å
   Ca: 5 to 6 O at 2.14–2.46 Å
   W: 4 O at 1.76–1.80 Å
   O: 0 to 1 W at 1.76–1.80 Å, 1 to 4 Ca at 2.14–2.46 Å

b) P2_1/m, 270.1 Å³ per formula unit, relative energy 12 meV/atom; a = 8.495 Å, b = 7.648 Å, c = 9.335 Å, β = 117.1 °
   Ca: 5 to 6 O at 2.19–2.43 Å
   W: 4 O at 1.76–1.79 Å
   O: 1 to 4 Ca at 2.19–2.43 Å, 0 to 1 W at 1.76–1.79 Å

---

## Polymorphs of Ca3Zn

A) Fm-3m, 129.3 Å³ per formula unit, relative energy 189 meV/atom
   Ca: 8 Ca at 3.48 Å
   Ca: 10 Ca at 3.48–4.01 Å, 4 Zn at 3.48 Å
   Zn: 8 Ca at 3.48 Å
B) Cmcm, 136.6 Å³ per formula unit, relative energy 0 meV/atom
   Ca: 2 Zn at 3.13 Å, 12 Ca at 3.88–4.28 Å
   Ca: 3 Zn at 3.17–3.43 Å, 11 Ca at 3.72–4.28 Å
   Zn: 8 Ca at 3.13–3.43 Å
C) Pm-3m, 132.1 Å³ per formula unit, relative energy 145 meV/atom
   Ca: 4 Zn at 3.60 Å, 8 Ca at 3.60 Å
   Zn: 12 Ca at 3.60 Å

---

## Polymorphs of Ca3Zn3Te2O12

A) Ia-3d, 246.2 Å³ per formula unit, energy above the lowest 0 meV/atom
   Ca: 8 O at 2.42–2.54 Å
   Zn: 4 O at 1.93 Å
   Te: 6 O at 1.92 Å
   O: 1 Te at 1.92 Å, 1 Zn at 1.93 Å, 2 Ca at 2.42–2.54 Å
B) I4_132, 259.5 Å³ per formula unit, energy above the lowest 141 meV/atom
   Ca: 6 O at 2.24–2.44 Å
   Zn: 6 O at 2.01–2.26 Å
   Te: 6 O at 1.92 Å
   O: 1 Te at 1.92 Å, 2 Zn at 2.01–2.21 Å, 1 Ca at 2.44 Å
   O: 1 Te at 1.92 Å, 2 Ca at 2.24–2.28 Å, 1 Zn at 2.26 Å